# Relaxed crystal structures (calculated, from a machine-learned potential, ±3 kJ/mol per atom)

### Sr2SiO4
Space group P2_1/c (No. 14), 28 atoms in the conventional cell
Cell: a = 5.648 Å, b = 7.052 Å, c = 10.948 Å, β = 117.82 °
Sr ×4; neighbours 8 O at 2.51–2.75 Å
Sr ×4; neighbours 10 O at 2.39–3.36 Å
Si ×4; neighbours 4 O at 1.61–1.65 Å
O ×4; neighbours 1 Si at 1.63 Å, 5 Sr at 2.51–3.24 Å
O ×4; neighbours 1 Si at 1.64 Å, 5 Sr at 2.52–3.36 Å
O ×4; neighbours 1 Si at 1.65 Å, 5 Sr at 2.54–3.12 Å
O ×4; neighbours 1 Si at 1.61 Å, 3 Sr at 2.39–2.75 Å
Volume 96.4 Å³ per formula unit, formation energy -2314 kJ/mol

### SrSiO3
Space group Pm-3m (No. 221), 5 atoms in the conventional cell
Cell: a = 3.638 Å
Sr ×1; neighbours 12 O at 2.57 Å
Si ×1; neighbours 6 O at 1.82 Å
O ×3; neighbours 2 Si at 1.82 Å, 4 Sr at 2.57 Å
Volume 48.1 Å³ per formula unit, formation energy -1519 kJ/mol

### SrSiO3
Space group P2_1/c (No. 14), 40 atoms in the conventional cell
Cell: a = 7.444 Å, b = 6.049 Å, c = 13.411 Å, β = 116.94 °
Sr ×4; neighbours 9 O at 2.42–3.32 Å
Sr ×4; neighbours 8 O at 2.49–3.03 Å
Si ×4; neighbours 4 O at 1.59–1.68 Å
Si ×4; neighbours 4 O at 1.59–1.68 Å
O ×4; neighbours 2 Si at 1.65 Å, 1 Sr at 2.62 Å
O ×4; neighbours 1 Si at 1.60 Å, 4 Sr at 2.52–3.32 Å
O ×4; neighbours 2 Si at 1.68 Å, 3 Sr at 2.68–3.05 Å
O ×4; neighbours 1 Si at 1.59 Å, 3 Sr at 2.42–3.03 Å
O ×4; neighbours 1 Si at 1.59 Å, 3 Sr at 2.49–2.67 Å
O ×4; neighbours 1 Si at 1.59 Å, 3 Sr at 2.52–2.75 Å
Volume 67.3 Å³ per formula unit, formation energy -1634 kJ/mol